Crystal structures (calculated, ±0.03 eV per atom)

AlCrO4
Space group Cmm2 (No. 35), 12 atoms in the conventional cell
Cell: a = 5.999 Å, b = 6.289 Å, c = 2.888 Å
Al ×2 at 0.0000 0.0000 0.0194; neighbours 6 O at 1.88–1.91 Å
Cr ×2 at 0.0000 0.5000 0.4328; neighbours 6 O at 1.76–2.05 Å
O ×4 at 0.0000 0.3036 0.0007; neighbours 2 Cr at 1.76–2.05 Å, 1 Al at 1.91 Å
O ×4 at 0.2980 0.5000 0.5232; neighbours 1 Cr at 1.81 Å, 2 Al at 1.88–1.89 Å
Volume 54.5 Å³ per formula unit, formation energy -14.20 eV per formula unit

---

Al19CrO30
Space group P1 (No. 1), 50 atoms in the conventional cell
Cell: a = 4.755 Å, b = 5.121 Å, c = 19.705 Å, α = 85.62 °, β = 89.98 °, γ = 62.35 °
Al ×1 at 0.5053 0.9882 0.9287; neighbours 6 O at 1.83–2.00 Å
Al ×1 at 0.3927 0.2135 0.7694; neighbours 6 O at 1.85–1.97 Å
Al ×1 at 0.4071 0.1851 0.6290; neighbours 6 O at 1.85–1.97 Å
Al ×1 at 0.8065 0.3841 0.8280; neighbours 6 O at 1.85–1.97 Å
Al ×1 at 0.2927 0.4141 0.4705; neighbours 6 O at 1.85–1.97 Å
Al ×1 at 0.3073 0.3851 0.3301; neighbours 6 O at 1.85–1.97 Å
Al ×1 at 0.9928 0.0141 0.5700; neighbours 6 O at 1.85–1.97 Å
Al ×1 at 0.1073 0.7848 0.7284; neighbours 6 O at 1.85–1.97 Å
Al ×1 at 0.0920 0.8154 0.8687; neighbours 6 O at 1.85–1.97 Å
Al ×1 at 0.0070 0.9852 0.4298; neighbours 6 O at 1.85–1.97 Å
Al ×1 at 0.9083 0.1851 0.1314; neighbours 6 O at 1.83–1.97 Å
Al ×1 at 0.8926 0.2138 0.2714; neighbours 6 O at 1.85–1.97 Å
Al ×1 at 0.1929 0.6135 0.1715; neighbours 6 O at 1.85–1.97 Å
Al ×1 at 0.6927 0.6138 0.6696; neighbours 6 O at 1.85–1.97 Å
Al ×1 at 0.5930 0.8139 0.3709; neighbours 6 O at 1.85–1.97 Å
Al ×1 at 0.4940 0.0152 0.0718; neighbours 6 O at 1.85–1.97 Å
Al ×1 at 0.7072 0.5853 0.5294; neighbours 6 O at 1.85–1.97 Å
Al ×1 at 0.6074 0.7845 0.2306; neighbours 6 O at 1.85–1.97 Å
Al ×1 at 0.2095 0.5861 0.0309; neighbours 6 O at 1.85–1.97 Å
Cr ×1 at 0.7904 0.4210 0.9699; neighbours 6 O at 1.94–1.99 Å
O ×1 at 0.5438 0.2997 0.5497; neighbours 4 Al at 1.85–1.97 Å
O ×1 at 0.8322 0.6408 0.8861; neighbours 3 Al at 1.85–1.99 Å, 1 Cr at 1.99 Å
O ×1 at 0.3667 0.9603 0.7104; neighbours 4 Al at 1.85–1.96 Å
O ×1 at 0.7643 0.1554 0.9077; neighbours 3 Al at 1.83–1.95 Å, 1 Cr at 1.94 Å
O ×1 at 0.4275 0.8385 0.5883; neighbours 4 Al at 1.85–1.96 Å
O ×1 at 0.2550 0.1000 0.8490; neighbours 4 Al at 1.86–1.97 Å
O ×1 at 0.0563 0.4991 0.2509; neighbours 4 Al at 1.85–1.97 Å
O ×1 at 0.3345 0.7085 0.9499; neighbours 3 Al at 1.86–1.97 Å, 1 Cr at 1.99 Å
O ×1 at 0.1440 0.0995 0.3506; neighbours 4 Al at 1.85–1.97 Å
O ×1 at 0.7764 0.7673 0.0119; neighbours 3 Al at 1.85–2.00 Å, 1 Cr at 1.99 Å
O ×1 at 0.3720 0.5610 0.8102; neighbours 4 Al at 1.85–1.97 Å
O ×1 at 0.9724 0.3606 0.6108; neighbours 4 Al at 1.85–1.96 Å
O ×1 at 0.1726 0.9606 0.2123; neighbours 4 Al at 1.85–1.97 Å
O ×1 at 0.4332 0.4387 0.6879; neighbours 4 Al at 1.85–1.97 Å
O ×1 at 0.0335 0.2385 0.4887; neighbours 4 Al at 1.85–1.96 Å
O ×1 at 0.9664 0.7608 0.5111; neighbours 4 Al at 1.85–1.97 Å
O ×1 at 0.2439 0.2363 0.9896; neighbours 3 Al at 1.83–1.96 Å, 1 Cr at 1.94 Å
O ×1 at 0.5665 0.5606 0.3121; neighbours 4 Al at 1.85–1.97 Å
O ×1 at 0.0277 0.6384 0.3891; neighbours 4 Al at 1.85–1.96 Å
O ×1 at 0.8276 0.0385 0.7868; neighbours 4 Al at 1.85–1.97 Å
O ×1 at 0.6271 0.4381 0.1902; neighbours 4 Al at 1.85–1.96 Å
O ×1 at 0.6522 0.3005 0.0538; neighbours 3 Al at 1.83–1.95 Å, 1 Cr at 1.94 Å
O ×1 at 0.8559 0.8994 0.6492; neighbours 4 Al at 1.85–1.97 Å
O ×1 at 0.7448 0.8982 0.1514; neighbours 4 Al at 1.85–1.97 Å
O ×1 at 0.9443 0.4989 0.7489; neighbours 4 Al at 1.85–1.97 Å
O ×1 at 0.5724 0.1606 0.4116; neighbours 4 Al at 1.85–1.96 Å
O ×1 at 0.6337 0.0379 0.2896; neighbours 4 Al at 1.85–1.97 Å
O ×1 at 0.2347 0.8397 0.0898; neighbours 4 Al at 1.85–1.97 Å
O ×1 at 0.1640 0.3622 0.1123; neighbours 4 Al at 1.85–1.97 Å
O ×1 at 0.4560 0.6996 0.4502; neighbours 4 Al at 1.85–1.97 Å
Volume 423.4 Å³ per formula unit, formation energy -171.55 eV per formula unit

---

Al2Cr4O19
Space group P-1 (No. 2), 50 atoms in the conventional cell
Cell: a = 5.347 Å, b = 10.342 Å, c = 12.276 Å, α = 91.81 °, β = 91.89 °, γ = 91.82 °
Al ×1 at 0.0000 0.0000 0.0000; neighbours 6 O at 1.83–2.01 Å
Al ×1 at 0.5000 0.0000 0.5000; neighbours 6 O at 1.82–1.98 Å
Al ×2 at 0.2071 0.6272 0.7300; neighbours 6 O at 1.84–2.06 Å
Cr ×2 at 0.4942 0.8686 0.8672; neighbours 4 O at 1.58–1.68 Å
Cr ×2 at 0.9862 0.9023 0.6369; neighbours 4 O at 1.59–1.68 Å
Cr ×2 at 0.5337 0.3610 0.8074; neighbours 4 O at 1.59–1.82 Å
Cr ×2 at 0.8594 0.3915 0.5999; neighbours 4 O at 1.57–1.75 Å
O ×2 at 0.7756 0.8844 0.9310; neighbours 1 Cr at 1.67 Å, 1 Al at 1.83 Å
O ×2 at 0.7068 0.8910 0.5699; neighbours 1 Cr at 1.68 Å, 1 Al at 1.82 Å
O ×2 at 0.2621 0.9079 0.9488; neighbours 1 Cr at 1.67 Å, 1 Al at 1.84 Å
O ×2 at 0.2183 0.9104 0.5489; neighbours 1 Cr at 1.67 Å, 1 Al at 1.87 Å
O ×2 at 0.4900 0.9652 0.7702; neighbours 1 Cr at 1.58 Å
O ×2 at 0.9917 0.0296 0.7126; neighbours 1 Cr at 1.59 Å
O ×2 at 0.4450 0.7162 0.8180; neighbours 1 Cr at 1.68 Å, 1 Al at 1.85 Å
O ×2 at 0.0185 0.7741 0.7145; neighbours 1 Cr at 1.67 Å, 1 Al at 1.86 Å
O ×2 at 0.6829 0.2975 0.6871; neighbours 2 Cr at 1.75–1.82 Å
O ×2 at 0.4033 0.2417 0.8643; neighbours 1 Cr at 1.59 Å
O ×2 at 0.0913 0.3128 0.5645; neighbours 1 Cr at 1.57 Å
O ×2 at 0.3254 0.4693 0.7691; neighbours 1 Cr at 1.67 Å, 1 Al at 1.84 Å
O ×2 at 0.9330 0.5321 0.6605; neighbours 1 Cr at 1.64 Å, 1 Al at 1.90 Å
O ×2 at 0.7469 0.4250 0.8871; neighbours 1 Cr at 1.59 Å
O ×2 at 0.6837 0.4292 0.4837; neighbours 1 O at 1.36 Å, 1 Cr at 1.74 Å
O ×2 at 0.9683 0.1341 0.8858; neighbours 1 Al at 2.01 Å
O ×2 at 0.4296 0.1220 0.6219; neighbours 1 Al at 1.98 Å
O ×2 at 0.0231 0.6282 0.8749; neighbours 1 Al at 2.06 Å
O ×2 at 0.3749 0.6544 0.6021; neighbours 1 O at 1.36 Å, 1 Al at 1.86 Å
Volume 338.9 Å³ per formula unit, formation energy -31.88 eV per formula unit